Crystal structure (calculated, ±0.05 eV per atom)

### H12SiN2O4F6
Space group C2/c (No. 15), 100 atoms in the conventional cell
Cell: a = 17.748 Å, b = 6.757 Å, c = 11.040 Å, β = 121.47 °
Si ×4 at 0.0000 0.3558 0.2500; neighbours 2 F at 1.61 Å
H ×8 at 0.4207 0.3073 0.3724; neighbours 1 O at 0.97 Å
H ×8 at 0.7688 0.7790 0.5033
H ×8 at 0.1144 0.4875 0.0640; neighbours 1 F at 0.99 Å
H ×8 at 0.9958 0.0652 0.8820; neighbours 1 O at 0.97 Å
H ×8 at 0.9020 0.9103 0.1791; neighbours 1 F at 0.97 Å
H ×8 at 0.8517 0.8381 0.8434; neighbours 1 N at 1.04 Å
N ×8 at 0.1707 0.3022 0.1511; neighbours 1 H at 1.04 Å, 1 O at 1.20 Å
O ×8 at 0.2499 0.3133 0.2231; neighbours 1 N at 1.20 Å
O ×8 at 0.9321 0.9278 0.3368; neighbours 2 H at 0.97 Å
F ×8 at 0.9293 0.5109 0.2449; neighbours 1 Si at 1.61 Å
F ×8 at 0.5821 0.8922 0.5118; neighbours 1 H at 0.99 Å
F ×8 at 0.8907 0.9104 0.0832; neighbours 1 H at 0.97 Å
Volume 282.3 Å³ per formula unit, formation energy -25.76 eV per formula unit


Crystal structures (±5 kJ/mol per atom)

### H12SiN2O4F6
Space group C2/c (No. 15), 100 atoms in the conventional cell
Cell: a = 13.279 Å, b = 7.262 Å, c = 10.349 Å, β = 128.59 °
Si ×4 at 0.0000 0.1150 0.2500; neighbours 6 F at 1.68 Å
H ×8 at 0.2201 0.6117 0.6822; neighbours 1 N at 1.03 Å
H ×8 at 0.3563 0.5693 0.8764; neighbours 1 N at 1.02 Å
H ×8 at 0.2322 0.6830 0.8459; neighbours 1 N at 1.03 Å
H ×8 at 0.1848 0.4154 0.8724; neighbours 1 O at 0.99 Å
H ×8 at 0.0627 0.7209 0.4218; neighbours 1 O at 0.97 Å
H ×8 at 0.0592 0.5046 0.4227; neighbours 1 O at 0.97 Å
N ×8 at 0.2581 0.5812 0.8025; neighbours 3 H at 1.02 Å, 1 O at 1.40 Å
O ×8 at 0.2043 0.4112 0.7941; neighbours 1 H at 0.99 Å, 1 N at 1.40 Å
O ×8 at 0.1157 0.6109 0.4607; neighbours 2 H at 0.97 Å
F ×8 at 0.0040 0.2774 0.3696; neighbours 1 Si at 1.69 Å
F ×8 at 0.1619 0.1162 0.3724; neighbours 1 Si at 1.68 Å
F ×8 at 0.0048 0.9497 0.3693; neighbours 1 Si at 1.69 Å
Volume 195.0 Å³ per formula unit, formation energy -3505 kJ/mol

### SnH2N2O3F2
Space group P1 (No. 1), 20 atoms in the conventional cell
Cell: a = 4.986 Å, b = 5.008 Å, c = 9.718 Å, α = 83.56 °, β = 75.63 °, γ = 89.81 °
Sn ×1 at 0.6580 0.1171 0.0983; neighbours 3 F at 1.87–2.15 Å, 2 O at 2.14–2.35 Å, 1 Sn at 2.78 Å
Sn ×1 at 0.3427 0.0802 0.9014; neighbours 3 F at 1.87–2.12 Å, 2 O at 2.13–2.36 Å, 1 Sn at 2.78 Å
H ×1 at 0.2372 0.5907 0.5793; neighbours 1 N at 1.02 Å
H ×1 at 0.7770 0.5332 0.4168; neighbours 1 N at 1.02 Å
H ×1 at 0.4285 0.8282 0.4783; neighbours 1 N at 1.02 Å
H ×1 at 0.5844 0.2949 0.5171; neighbours 1 N at 1.02 Å
N ×1 at 0.4369 0.6591 0.5453; neighbours 2 H at 1.02 Å, 1 N at 1.47 Å
N ×1 at 0.5773 0.4647 0.4503; neighbours 2 H at 1.02 Å, 1 N at 1.47 Å
N ×1 at 0.3307 0.4863 0.2250; neighbours 3 O at 1.20–1.32 Å
N ×1 at 0.6596 0.6237 0.7795; neighbours 3 O at 1.20–1.30 Å
O ×1 at 0.5721 0.5269 0.1314; neighbours 1 N at 1.32 Å, 1 Sn at 2.14 Å
O ×1 at 0.4217 0.6735 0.8631; neighbours 1 N at 1.30 Å, 1 Sn at 2.13 Å
O ×1 at 0.2016 0.6758 0.2672; neighbours 1 N at 1.20 Å
O ×1 at 0.8229 0.8021 0.7229; neighbours 1 N at 1.20 Å
O ×1 at 0.2542 0.2448 0.2567; neighbours 1 N at 1.25 Å, 1 Sn at 2.35 Å
O ×1 at 0.7039 0.3785 0.7696; neighbours 1 N at 1.26 Å, 1 Sn at 2.36 Å
F ×1 at 0.9767 0.8670 0.9927; neighbours 2 Sn at 2.06–2.15 Å
F ×1 at 0.0299 0.3263 0.0073; neighbours 2 Sn at 2.08–2.12 Å
F ×1 at 0.7489 0.9840 0.2679; neighbours 1 Sn at 1.87 Å
F ×1 at 0.2357 0.1600 0.7301; neighbours 1 Sn at 1.87 Å
Volume 116.7 Å³ per formula unit, formation energy -771 kJ/mol